Crystal structures (computed, ±0.07 eV per atom)

AuTe2
Space group Pma2 (No. 28), 24 atoms in the conventional cell
Cell: a = 16.571 Å, b = 8.756 Å, c = 4.370 Å
Te ×4 at 0.8810 0.0266 0.4568; neighbours 3 Au at 2.69–3.00 Å, 1 Te at 2.91 Å
Te ×4 at 0.8705 0.6401 0.5122; neighbours 3 Au at 2.69–3.02 Å, 1 Te at 2.90 Å
Te ×2 at 0.7500 0.9777 0.0228; neighbours 1 Au at 2.67 Å, 2 Te at 2.91 Å
Te ×2 at 0.7500 0.3709 0.0968; neighbours 5 Au at 2.68–3.37 Å
Te ×4 at 0.4925 0.6958 0.9115; neighbours 3 Au at 2.68–3.21 Å, 1 Te at 2.90 Å
Au ×4 at 0.8741 0.3328 0.4902; neighbours 6 Te at 2.69–3.37 Å
Au ×2 at 0.2500 0.3271 0.9989; neighbours 6 Te at 2.67–3.02 Å
Au ×2 at 0.0000 0.0000 0.9705; neighbours 6 Te at 2.68–3.00 Å
Volume 79.3 Å³ per formula unit, formation energy -0.07 eV per formula unit

---

Th14Au51
Space group P-6 (No. 174), 65 atoms in the conventional cell
Cell: a = 12.737 Å, c = 9.230 Å
Th ×2 at 0.3333 0.6667 0.6992; neighbours 15 Au at 3.09–3.31 Å, 4 Th at 3.68–5.15 Å
Th ×3 at 0.4460 0.3971 0.0000; neighbours 15 Au at 3.05–4.00 Å, 5 Th at 4.40–5.15 Å
Th ×3 at 0.2188 0.9513 0.0000; neighbours 16 Au at 2.96–4.21 Å, 3 Th at 4.40–4.92 Å
Th ×3 at 0.7978 0.9887 0.5000; neighbours 14 Au at 3.07–3.35 Å, 3 Th at 4.13–4.34 Å
Th ×3 at 0.8651 0.3416 0.5000; neighbours 14 Au at 3.06–3.28 Å, 3 Th at 4.13–4.29 Å
Au ×6 at 0.8251 0.0428 0.8476; neighbours 7 Au at 2.76–3.01 Å, 4 Th at 3.18–3.26 Å
Au ×6 at 0.8346 0.2837 0.8488; neighbours 7 Au at 2.78–3.02 Å, 4 Th at 3.16–3.30 Å
Au ×6 at 0.4367 0.3314 0.6643; neighbours 7 Au at 2.78–3.04 Å, 4 Th at 3.06–3.20 Å
Au ×6 at 0.2303 0.0073 0.6638; neighbours 7 Au at 2.79–3.15 Å, 4 Th at 3.07–3.17 Å
Au ×1 at 0.0000 0.0000 0.0000; neighbours 8 Au at 2.80–2.91 Å, 3 Th at 3.14 Å
Au ×1 at 0.6667 0.3333 0.0000; neighbours 8 Au at 2.80–2.88 Å, 3 Th at 3.29 Å
Au ×2 at 0.0000 0.0000 0.6962; neighbours 7 Au at 2.80–2.90 Å, 6 Th at 3.09–4.21 Å
Au ×2 at 0.6667 0.3333 0.6969; neighbours 7 Au at 2.80–2.93 Å, 3 Th at 3.07 Å
Au ×6 at 0.5987 0.8574 0.7703; neighbours 8 Au at 2.76–3.15 Å, 4 Th at 3.09–3.35 Å
Au ×6 at 0.0614 0.4711 0.7640; neighbours 8 Au at 2.79–3.06 Å, 4 Th at 3.05–3.33 Å
Au ×3 at 0.3908 0.4893 0.5000; neighbours 8 Au at 2.73–2.90 Å, 4 Th at 3.21–3.27 Å
Au ×3 at 0.2744 0.8475 0.5000; neighbours 8 Au at 2.73–2.93 Å, 4 Th at 3.14–3.31 Å
Au ×3 at 0.4686 0.6902 0.0000; neighbours 6 Au at 2.76–2.87 Å, 5 Th at 2.96–4.00 Å
Volume 1296.8 Å³ per formula unit, formation energy -38.93 eV per formula unit